# Relaxed crystal structures (computed, ±1.2 kcal/mol per atom)

### BaCaZr2O6
Space group Cmmm (No. 65), 20 atoms in the conventional cell
Cell: a = 8.122 Å, b = 8.250 Å, c = 4.168 Å
Ba ×2 at 0.0000 0.0000 0.5000; neighbours 12 O at 2.68–3.24 Å
Ca ×2 at 0.5000 0.0000 0.5000; neighbours 8 O at 2.61–2.89 Å
Zr ×4 at 0.7500 0.2500 0.0000; neighbours 6 O at 2.07–2.11 Å
O ×4 at 0.7500 0.2500 0.5000; neighbours 2 Zr at 2.08 Å, 2 Ba at 2.89 Å, 2 Ca at 2.89 Å
O ×4 at 0.0000 0.2041 0.0000; neighbours 2 Zr at 2.07 Å, 2 Ba at 2.68 Å
O ×4 at 0.3055 0.0000 0.0000; neighbours 2 Zr at 2.11 Å, 2 Ca at 2.61 Å, 2 Ba at 3.24 Å
Volume 139.6 Å³ per formula unit, formation energy -829 kcal/mol

### Ba4CaZr5O15
Space group Cmmm (No. 65), 50 atoms in the conventional cell
Cell: a = 5.897 Å, b = 29.427 Å, c = 4.166 Å
Ba ×4 at 0.5000 0.0990 0.0000; neighbours 12 O at 2.91–2.97 Å
Ba ×4 at 0.0000 0.1997 0.0000; neighbours 12 O at 2.95–3.05 Å
Ca ×2 at 0.5000 0.5000 0.0000; neighbours 12 O at 2.83–2.95 Å
Zr ×4 at 0.0000 0.3004 0.5000; neighbours 6 O at 2.08 Å
Zr ×4 at 0.5000 0.4016 0.5000; neighbours 6 O at 2.06–2.10 Å
Zr ×2 at 0.5000 0.0000 0.5000; neighbours 6 O at 2.07 Å
O ×8 at 0.7494 0.3507 0.5000; neighbours 2 Zr at 2.09 Å, 4 Ba at 2.95 Å
O ×8 at 0.2530 0.4513 0.5000; neighbours 2 Zr at 2.06 Å, 2 Ca at 2.92 Å, 2 Ba at 2.96 Å
O ×4 at 0.2500 0.2500 0.5000; neighbours 2 Zr at 2.09 Å, 4 Ba at 2.95 Å
O ×4 at 0.0000 0.3003 0.0000; neighbours 2 Zr at 2.08 Å, 4 Ba at 2.95–2.97 Å
O ×4 at 0.5000 0.4038 0.0000; neighbours 2 Zr at 2.08 Å, 1 Ca at 2.83 Å, 3 Ba at 2.95–3.05 Å
O ×2 at 0.5000 0.0000 0.0000; neighbours 2 Zr at 2.08 Å, 2 Ba at 2.91 Å, 2 Ca at 2.95 Å
Volume 361.4 Å³ per formula unit, formation energy -2097 kcal/mol

### BaCaZr2O6
Space group P4/mmm (No. 123), 10 atoms in the conventional cell
Cell: a = 4.140 Å, c = 8.275 Å
Ba ×1 at 0.0000 0.0000 0.0000; neighbours 12 O at 2.93–2.98 Å
Ca ×1 at 0.0000 0.0000 0.5000; neighbours 12 O at 2.87–2.93 Å
Zr ×2 at 0.5000 0.5000 0.7450; neighbours 6 O at 2.03–2.11 Å
O ×4 at 0.0000 0.5000 0.7404; neighbours 2 Zr at 2.07 Å, 2 Ca at 2.87 Å, 2 Ba at 2.98 Å
O ×1 at 0.5000 0.5000 0.5000; neighbours 2 Zr at 2.03 Å, 4 Ca at 2.93 Å
O ×1 at 0.5000 0.5000 0.0000; neighbours 2 Zr at 2.11 Å, 4 Ba at 2.93 Å
Volume 141.8 Å³ per formula unit, formation energy -824 kcal/mol
Same arrangement of atoms: KNaMg2F6, SrCo2EuO6, BaCe2EuO6, NaThTi2O6

### BaCaPb
Space group Pnma (No. 62), 12 atoms in the conventional cell
Cell: a = 8.831 Å, b = 5.260 Å, c = 9.731 Å
Ba ×4 at 0.0205 0.7500 0.1800; neighbours 5 Pb at 3.61–3.79 Å, 6 Ca at 3.87–4.12 Å, 6 Ba at 4.40–5.26 Å
Ca ×4 at 0.1442 0.7500 0.5698; neighbours 4 Pb at 3.25–3.31 Å, 6 Ba at 3.87–4.12 Å, 2 Ca at 3.91 Å
Pb ×4 at 0.7732 0.7500 0.6110; neighbours 4 Ca at 3.25–3.31 Å, 5 Ba at 3.61–3.79 Å
Volume 113.0 Å³ per formula unit, formation energy -51 kcal/mol